## Relaxed crystal structures (computed, ±0.03 eV/atom)

### Na2MgSb2O6
Space group C2 (No. 5), 22 atoms in the conventional cell
Cell: a = 5.246 Å, b = 11.109 Å, c = 5.336 Å, β = 108.86 °
Na ×2 at 0.5000 0.6421 0.5000; neighbours 6 O at 2.33–2.61 Å
Na ×2 at 0.5000 0.5102 0.0000; neighbours 6 O at 2.23–2.70 Å
Mg ×2 at 0.5000 0.3415 0.5000; neighbours 6 O at 2.03–2.28 Å
Sb ×2 at 0.0000 0.6842 0.0000; neighbours 4 O at 2.00–2.15 Å
Sb ×2 at 0.0000 0.3447 0.0000; neighbours 6 O at 1.93–2.08 Å
O ×4 at 0.7425 0.3115 0.2185; neighbours 2 Sb at 2.00–2.08 Å, 1 Mg at 2.28 Å, 2 Na at 2.51–2.63 Å
O ×4 at 0.2437 0.4553 0.2419; neighbours 1 Sb at 1.93 Å, 1 Mg at 2.03 Å, 2 Na at 2.23–2.61 Å
O ×4 at 0.7372 0.7162 0.2306; neighbours 2 Sb at 2.03–2.15 Å, 1 Mg at 2.15 Å, 2 Na at 2.33–2.70 Å
Volume 147.1 Å³ per formula unit, formation energy -1.902 eV/atom

---

### Na2MgSb2O6
Space group R3 (No. 146), 33 atoms in the conventional cell
Cell: a = 5.467 Å, c = 16.680 Å
Na ×3 at 0.6667 0.3333 0.6668; neighbours 6 O at 2.42–2.47 Å
Na ×3 at 0.3333 0.6667 0.3342; neighbours 6 O at 2.37–2.58 Å
Mg ×3 at 0.0000 0.0000 0.5021; neighbours 6 O at 2.02–2.22 Å
Sb ×3 at 0.6667 0.3333 0.4771; neighbours 6 O at 2.30 Å
Sb ×3 at 0.3333 0.6667 0.5103; neighbours 6 O at 1.99–2.01 Å
O ×9 at 0.0796 0.3477 0.4392; neighbours 2 Sb at 1.99–2.31 Å, 1 Mg at 2.02 Å, 2 Na at 2.37–2.47 Å
O ×9 at 0.9964 0.6422 0.5663; neighbours 2 Sb at 2.01–2.30 Å, 1 Mg at 2.22 Å, 2 Na at 2.42–2.58 Å
Volume 143.9 Å³ per formula unit, formation energy -1.872 eV/atom
Same arrangement of atoms: Na2MgBi2O6

---

### Na7MgSbO6
Space group P1 (No. 1), 15 atoms in the conventional cell
Cell: a = 5.997 Å, b = 6.416 Å, c = 7.332 Å, α = 66.70 °, β = 80.40 °, γ = 64.87 °
Na ×1 at 0.1334 0.4860 0.4433; neighbours 4 O at 2.27–2.40 Å
Na ×1 at 0.1832 0.7396 0.6759; neighbours 4 O at 2.25–2.41 Å
Na ×1 at 0.5442 0.0390 0.6860; neighbours 4 O at 2.36–2.43 Å
Na ×1 at 0.1835 0.4539 0.0709; neighbours 4 O at 2.23–2.52 Å
Na ×1 at 0.9420 0.1459 0.3480; neighbours 4 O at 2.33–2.44 Å
Na ×1 at 0.5938 0.9620 0.2428; neighbours 3 O at 2.19–2.34 Å
Na ×1 at 0.6298 0.4686 0.5419; neighbours 4 O at 2.19–2.66 Å
Mg ×1 at 0.5113 0.6045 0.1867; neighbours 4 O at 1.95–2.02 Å
Sb ×1 at 0.0490 0.0830 0.9227; neighbours 3 O at 1.94–1.97 Å
O ×1 at 0.1986 0.3257 0.7953; neighbours 1 Sb at 1.96 Å, 4 Na at 2.39–2.44 Å
O ×1 at 0.2944 0.7958 0.3573; neighbours 1 Mg at 2.02 Å, 5 Na at 2.25–2.39 Å
O ×1 at 0.5073 0.2762 0.3314; neighbours 1 Mg at 1.96 Å, 6 Na at 2.19–2.66 Å
O ×1 at 0.3429 0.7863 0.9203; neighbours 1 Sb at 1.97 Å, 1 Mg at 2.01 Å, 3 Na at 2.34–2.49 Å
O ×1 at 0.9028 0.0998 0.6976; neighbours 1 Sb at 1.94 Å, 4 Na at 2.19–2.44 Å
O ×1 at 0.8347 0.5743 0.2376; neighbours 1 Mg at 1.95 Å, 5 Na at 2.23–2.35 Å
Volume 234.6 Å³ per formula unit, formation energy -1.687 eV/atom


## Relaxed crystal structures (±3 kJ/mol per atom)

NaMg14SbO16
Space group Pmm2 (No. 25), 32 atoms in the conventional cell
Cell: a = 8.471 Å, b = 8.511 Å, c = 4.343 Å
Na ×1 at 0.0000 0.0000 0.0022; neighbours 6 O at 2.14–2.25 Å
Mg ×1 at 0.5000 0.0000 0.0054; neighbours 6 O at 1.99–2.17 Å
Mg ×1 at 0.5000 0.5000 0.0015; neighbours 6 O at 2.02–2.19 Å
Mg ×2 at 0.0000 0.2345 0.4946; neighbours 6 O at 2.00–2.29 Å
Mg ×2 at 0.5000 0.2473 0.5054; neighbours 6 O at 2.10–2.17 Å
Mg ×2 at 0.2483 0.0000 0.5055; neighbours 6 O at 2.10–2.18 Å
Mg ×2 at 0.2590 0.5000 0.4948; neighbours 6 O at 2.04–2.23 Å
Mg ×4 at 0.2547 0.2401 0.0044; neighbours 6 O at 2.05–2.21 Å
Sb ×1 at 0.0000 0.5000 0.9656; neighbours 6 O at 1.91–2.43 Å
O ×2 at 0.2654 0.0000 0.0055; neighbours 5 Mg at 1.99–2.18 Å, 1 Na at 2.25 Å
O ×2 at 0.2619 0.5000 0.0088; neighbours 5 Mg at 2.02–2.23 Å, 1 Sb at 2.23 Å
O ×4 at 0.2489 0.2523 0.5065; neighbours 6 Mg at 2.11–2.18 Å
O ×1 at 0.0000 0.0000 0.5038; neighbours 4 Mg at 2.00–2.10 Å, 2 Na at 2.16 Å
O ×1 at 0.0000 0.5000 0.4054; neighbours 2 Sb at 1.91–2.43 Å, 4 Mg at 2.23–2.29 Å
O ×1 at 0.5000 0.0000 0.5053; neighbours 6 Mg at 2.10–2.17 Å
O ×1 at 0.5000 0.5000 0.5053; neighbours 6 Mg at 2.04–2.19 Å
O ×2 at 0.0000 0.2508 0.0106; neighbours 4 Mg at 2.11–2.25 Å, 1 Sb at 2.13 Å, 1 Na at 2.14 Å
O ×2 at 0.5000 0.2522 0.0053; neighbours 6 Mg at 2.08–2.17 Å
Volume 313.1 Å³ per formula unit, formation energy −8727 kJ/mol

---

Na7MgSbO6
Space group R3 (No. 146), 45 atoms in the conventional cell
Cell: a = 6.453 Å, c = 18.573 Å
Na ×9 at 0.9513 0.6760 0.1123; neighbours 4 O at 2.19–2.52 Å
Na ×9 at 0.2888 0.9371 0.2119; neighbours 4 O at 2.27–2.40 Å
Na ×3 at 0.6667 0.3333 0.0171; neighbours 3 O at 2.56 Å
Mg ×3 at 0.3333 0.6667 0.0543; neighbours 3 O at 1.92 Å
Sb ×3 at 0.6667 0.3333 0.2992; neighbours 3 O at 2.00 Å
O ×9 at 0.9326 0.6051 0.2461; neighbours 1 Sb at 2.00 Å, 4 Na at 2.27–2.52 Å
O ×9 at 0.3532 0.9612 0.0841; neighbours 1 Mg at 1.92 Å, 5 Na at 2.19–2.56 Å
Volume 223.3 Å³ per formula unit, formation energy −2337 kJ/mol